# Isostructural FeR2, R = Cl, Br and I, P-3m1 (No. 164) (calculated, ±0.03 eV per atom)

compound  a (Å)  c (Å)  R–Fe distance (Å)  formation energy (eV per formula unit)
FeCl2     3.575  5.776  2.47               -3.58
FeBr2     3.756  6.168  2.62               -2.43
FeI2      4.033  6.679  2.83               -1.19


# Isostructural M6Fe23, M = Sm, Gd, Tb, Ho, Tm and Lu, Fm-3m (No. 225) (±0.05 eV/atom)

{"compound": "Sm6Fe23", "a (Å)": "12.083", "M–Fe distance (Å)": "2.93", "formation energy (eV/atom)": "0.012"}
{"compound": "Gd6Fe23", "a (Å)": "12.060", "M–Fe distance (Å)": "2.92", "formation energy (eV/atom)": "-0.008"}
{"compound": "Tb6Fe23", "a (Å)": "12.016", "M–Fe distance (Å)": "2.91", "formation energy (eV/atom)": "-0.027"}
{"compound": "Ho6Fe23", "a (Å)": "11.961", "M–Fe distance (Å)": "2.90", "formation energy (eV/atom)": "-0.043"}
{"compound": "Tm6Fe23", "a (Å)": "11.921", "M–Fe distance (Å)": "2.89", "formation energy (eV/atom)": "-0.062"}
{"compound": "Lu6Fe23", "a (Å)": "11.891", "M–Fe distance (Å)": "2.89", "formation energy (eV/atom)": "-0.073"}


# Relaxed crystal structures (±1.2 kcal/mol per atom)

### HoFe6Sn6
Space group Immm (No. 71), 78 atoms in the conventional cell
Cell: a = 5.388 Å, b = 8.879 Å, c = 27.923 Å
Ho ×4 at 0.5000 0.5000 0.1691; neighbours 8 Sn at 2.99–3.15 Å, 12 Fe at 3.44–3.52 Å
Ho ×2 at 0.5000 0.0000 0.5000; neighbours 8 Sn at 2.99–3.12 Å, 12 Fe at 3.47 Å
Fe ×8 at 0.7500 0.2500 0.2500; neighbours 4 Fe at 2.69 Å, 6 Sn at 2.70–2.81 Å, 2 Ho at 3.44 Å
Fe ×4 at 0.0000 0.2463 0.5000; neighbours 4 Fe at 2.69 Å, 6 Sn at 2.69–2.81 Å, 2 Ho at 3.47 Å
Fe ×16 at 0.2503 0.2469 0.4168; neighbours 6 Sn at 2.68–2.80 Å, 4 Fe at 2.69 Å, 2 Ho at 3.47–3.52 Å
Fe ×8 at 0.0000 0.7479 0.1668; neighbours 6 Sn at 2.68–2.81 Å, 4 Fe at 2.69 Å, 2 Ho at 3.48 Å
Sn ×4 at 0.0000 0.0000 0.4438; neighbours 6 Fe at 2.68 Å, 3 Sn at 3.11–3.14 Å, 3 Ho at 3.12–3.15 Å
Sn ×4 at 0.5000 0.5000 0.2800; neighbours 6 Fe at 2.69–2.73 Å, 7 Sn at 3.07–3.41 Å, 1 Ho at 3.10 Å
Sn ×4 at 0.0000 0.0000 0.1101; neighbours 6 Fe at 2.72–2.74 Å, 9 Sn at 3.07–3.43 Å
Sn ×4 at 0.5000 0.6632 0.5000; neighbours 6 Fe at 2.80 Å, 7 Sn at 2.90–3.43 Å, 1 Ho at 2.99 Å
Sn ×8 at 0.0000 0.3370 0.3339; neighbours 6 Fe at 2.79–2.81 Å, 7 Sn at 2.89–3.43 Å, 1 Ho at 2.99 Å
Sn ×4 at 0.5000 0.0000 0.2766; neighbours 6 Fe at 2.70 Å, 2 Ho at 3.09 Å, 5 Sn at 3.11–3.41 Å
Sn ×4 at 0.5000 0.0000 0.3881; neighbours 6 Fe at 2.68 Å, 3 Sn at 3.11 Å, 3 Ho at 3.12 Å
Sn ×4 at 0.5000 0.0000 0.0554; neighbours 6 Fe at 2.73 Å, 9 Sn at 3.09–3.43 Å
Volume 222.6 Å³ per formula unit, formation energy -51 kcal/mol

---

### HoTiFe11
Space group Imm2 (No. 44), 26 atoms in the conventional cell
Cell: a = 4.763 Å, b = 8.470 Å, c = 8.488 Å
Ho ×2 at 0.5000 0.5000 0.4941; neighbours 19 Fe at 2.95–3.26 Å, 1 Ti at 3.17 Å, 2 Ho at 4.76 Å
Ti ×2 at 0.5000 0.5000 0.8677; neighbours 13 Fe at 2.36–2.90 Å, 1 Ho at 3.17 Å
Fe ×8 at 0.7489 0.7486 0.2488; neighbours 9 Fe at 2.37–2.60 Å, 1 Ti at 2.64 Å, 2 Ho at 3.19–3.26 Å
Fe ×2 at 0.0000 0.5000 0.2704; neighbours 10 Fe at 2.43–2.66 Å, 2 Ho at 3.05 Å
Fe ×2 at 0.0000 0.5000 0.7252; neighbours 8 Fe at 2.45–2.63 Å, 2 Ti at 2.67 Å, 2 Ho at 3.09 Å
Fe ×4 at 0.5000 0.7863 0.0006; neighbours 9 Fe at 2.44–2.72 Å, 1 Ti at 2.67 Å, 2 Ho at 2.99 Å
Fe ×2 at 0.5000 0.5000 0.1460; neighbours 1 Ti at 2.36 Å, 12 Fe at 2.57–2.95 Å, 1 Ho at 2.95 Å
Fe ×4 at 0.0000 0.3557 0.0000; neighbours 11 Fe at 2.44–2.95 Å, 2 Ti at 2.90 Å, 1 Ho at 3.01 Å
Volume 171.2 Å³ per formula unit, formation energy -12 kcal/mol

---

### FeI2
Space group P-3m1 (No. 164), 3 atoms in the conventional cell
Cell: a = 4.033 Å, c = 6.679 Å
Fe ×1 at 0.0000 0.0000 0.0000; neighbours 6 I at 2.83 Å
I ×2 at 0.3333 0.6667 0.2408; neighbours 3 Fe at 2.83 Å
Volume 94.1 Å³ per formula unit, formation energy -27 kcal/mol
Same arrangement of atoms: CrTe2, Ni2H, CoCl2, VI2

---

### La12Fe2I17
Space group P-1 (No. 2), 31 atoms in the conventional cell
Cell: a = 9.933 Å, b = 11.790 Å, c = 11.940 Å, α = 74.41 °, β = 75.06 °, γ = 65.91 °
La ×2 at 0.4530 0.4807 0.3267; neighbours 5 I at 3.23–3.42 Å
La ×2 at 0.5582 0.6650 0.0036; neighbours 5 I at 3.25–3.42 Å
La ×2 at 0.2783 0.9947 0.1003; neighbours 5 I at 3.21–3.49 Å
La ×2 at 0.8663 0.2895 0.8483; neighbours 5 I at 3.22–3.44 Å
La ×2 at 0.3996 0.2388 0.7172; neighbours 5 I at 3.24–3.43 Å
La ×2 at 0.8228 0.1846 0.5788; neighbours 5 I at 3.23–3.41 Å
Fe ×2 at 0.3679 0.7381 0.2132
I ×2 at 0.0464 0.1153 0.3181; neighbours 3 La at 3.21–3.41 Å
I ×2 at 0.4605 0.9416 0.8318; neighbours 4 La at 3.26–3.33 Å
I ×2 at 0.4275 0.8305 0.5394; neighbours 3 La at 3.24–3.42 Å
I ×2 at 0.8539 0.6915 0.0462; neighbours 4 La at 3.25–3.49 Å
I ×2 at 0.2090 0.4113 0.2533; neighbours 3 La at 3.23–3.42 Å
I ×2 at 0.7005 0.3586 0.1103; neighbours 4 La at 3.26–3.33 Å
I ×2 at 0.7528 0.4690 0.4133; neighbours 4 La at 3.27–3.34 Å
I ×2 at 0.8808 0.7909 0.3764; neighbours 3 La at 3.22–3.43 Å
I ×1 at 0.0000 0.0000 0.0000; neighbours 4 La at 3.26–3.30 Å
Volume 1211.9 Å³ per formula unit, formation energy -947 kcal/mol

---

### La2Fe2I
Space group P6_3/mmc (No. 194), 10 atoms in the conventional cell
Cell: a = 4.083 Å, c = 17.987 Å
La ×4 at 0.0000 0.0000 0.1093; neighbours 6 Fe at 3.04–3.10 Å, 3 I at 3.46 Å
Fe ×4 at 0.6667 0.3333 0.9976; neighbours 3 Fe at 2.36 Å, 6 La at 3.04–3.10 Å
I ×2 at 0.6667 0.3333 0.2500; neighbours 6 La at 3.46 Å
Volume 129.8 Å³ per formula unit, formation energy -56 kcal/mol
Same arrangement of atoms: Co2Tb2I, Co2Pr2I, Gd2Fe2I, Ni2Pr2I

---

### MgFe6Sb10I6O18
Space group P-1 (No. 2), 41 atoms in the conventional cell
Cell: a = 7.762 Å, b = 8.871 Å, c = 12.437 Å, α = 78.43 °, β = 88.10 °, γ = 72.46 °
Mg ×1 at 0.5000 0.0000 0.5000; neighbours 4 O at 2.05–2.32 Å, 2 I at 2.91 Å
Fe ×2 at 0.7761 0.9992 0.3351; neighbours 4 O at 1.95–2.26 Å, 2 I at 2.90–3.33 Å
Fe ×2 at 0.0368 0.9422 0.1276; neighbours 4 O at 2.00–2.19 Å, 2 I at 3.06 Å
Fe ×2 at 0.6247 0.0893 0.0471; neighbours 5 O at 2.00–2.27 Å, 1 I at 2.88 Å
Sb ×2 at 0.9815 0.2392 0.4744; neighbours 2 O at 2.00–2.05 Å, 1 I at 3.30 Å
Sb ×2 at 0.2657 0.1629 0.2499; neighbours 4 O at 2.03–2.23 Å
Sb ×2 at 0.5135 0.2094 0.7480; neighbours 3 O at 2.00–2.03 Å, 1 I at 3.31 Å
Sb ×2 at 0.1945 0.2767 0.9804; neighbours 4 O at 1.99–2.23 Å
Sb ×2 at 0.8056 0.3149 0.1939; neighbours 3 O at 1.97–2.04 Å, 1 I at 3.33 Å
I ×2 at 0.7086 0.3703 0.9272; neighbours 2 Fe at 2.88–3.07 Å, 1 Sb at 3.33 Å
I ×2 at 0.9314 0.6781 0.2899; neighbours 2 Fe at 2.90–3.06 Å, 2 Sb at 3.30–3.31 Å
I ×2 at 0.5090 0.3276 0.4127; neighbours 1 Mg at 2.91 Å, 1 Fe at 3.33 Å
O ×2 at 0.1380 0.0714 0.9866; neighbours 1 Sb at 1.99 Å, 3 Fe at 2.04–2.16 Å
O ×2 at 0.7758 0.9242 0.4935; neighbours 1 Fe at 1.95 Å, 1 Sb at 2.00 Å, 1 Mg at 2.05 Å
O ×2 at 0.7871 0.1040 0.1769; neighbours 1 Sb at 1.97 Å, 3 Fe at 2.01–2.19 Å
O ×2 at 0.4348 0.1389 0.9004; neighbours 2 Sb at 2.01–2.23 Å, 2 Fe at 2.18–2.27 Å
O ×2 at 0.7637 0.0470 0.7790; neighbours 1 Fe at 2.00 Å, 2 Sb at 2.03 Å
O ×2 at 0.4826 0.0307 0.6816; neighbours 2 Sb at 2.00–2.23 Å, 1 Fe at 2.13 Å, 1 Mg at 2.32 Å
O ×2 at 0.0484 0.2812 0.1311; neighbours 3 Sb at 1.98–2.16 Å
O ×2 at 0.0562 0.8307 0.6680; neighbours 2 Sb at 2.04 Å, 1 Fe at 2.26 Å
O ×2 at 0.6172 0.8041 0.8976; neighbours 1 Fe at 2.00 Å, 2 Sb at 2.01–2.03 Å
Volume 799.6 Å³ per formula unit, formation energy -1189 kcal/mol

---

### MgFe6Sb10I6O18
Space group P1 (No. 1), 41 atoms in the conventional cell
Cell: a = 7.998 Å, b = 8.758 Å, c = 12.213 Å, α = 82.47 °, β = 88.73 °, γ = 68.57 °
Mg ×1 at 0.4177 0.9519 0.8887; neighbours 5 O at 1.96–2.17 Å
Fe ×1 at 0.6739 0.9983 0.3333; neighbours 3 O at 1.95–2.09 Å, 2 I at 2.82–2.97 Å
Fe ×1 at 0.2887 0.0110 0.6250; neighbours 4 O at 1.99–2.36 Å, 2 I at 2.95–3.37 Å
Fe ×1 at 0.9862 0.9322 0.1502; neighbours 3 O at 2.02–2.11 Å, 2 I at 2.85–2.99 Å
Fe ×1 at 0.9940 0.0203 0.8755; neighbours 5 O at 2.07–2.30 Å, 1 I at 3.24 Å
Fe ×1 at 0.5992 0.1124 0.0403; neighbours 5 O at 2.01–2.28 Å, 1 I at 2.95 Å
Fe ×1 at 0.3507 0.9194 0.1186; neighbours 4 O at 1.89–2.18 Å, 1 I at 2.82 Å
Sb ×1 at 0.8974 0.1608 0.4960; neighbours 3 O at 1.97–2.02 Å, 1 I at 3.25 Å
Sb ×1 at 0.0863 0.7303 0.4908; neighbours 2 O at 2.02–2.04 Å, 1 I at 3.29 Å
Sb ×1 at 0.2072 0.1587 0.3071; neighbours 4 O at 2.10–2.30 Å
Sb ×1 at 0.7723 0.8669 0.7122; neighbours 4 O at 1.96–2.18 Å
Sb ×1 at 0.5231 0.2393 0.7441; neighbours 3 O at 1.94–2.06 Å, 1 I at 3.29 Å
Sb ×1 at 0.3965 0.7448 0.3563; neighbours 2 O at 2.04–2.33 Å, 1 I at 2.91 Å
Sb ×1 at 0.1575 0.2812 0.0065; neighbours 3 O at 1.98–2.03 Å
Sb ×1 at 0.8104 0.7369 0.9885; neighbours 4 O at 2.00–2.44 Å
Sb ×1 at 0.7585 0.3359 0.1980; neighbours 3 O at 1.97–2.02 Å, 1 I at 3.31 Å
Sb ×1 at 0.2375 0.6950 0.7721; neighbours 3 O at 1.95–2.01 Å
I ×1 at 0.7114 0.3760 0.9262; neighbours 2 Fe at 2.95–3.24 Å, 2 Sb at 3.29–3.31 Å
I ×1 at 0.2802 0.6384 0.0793; neighbours 2 Fe at 2.82–2.99 Å
I ×1 at 0.8811 0.6844 0.2743; neighbours 2 Fe at 2.82–2.85 Å, 1 Sb at 3.29 Å
I ×1 at 0.0856 0.3399 0.6897; neighbours 1 Fe at 2.95 Å
I ×1 at 0.4752 0.3145 0.4211; neighbours 1 Fe at 2.97 Å, 1 Sb at 3.25 Å
I ×1 at 0.5880 0.6449 0.5696; neighbours 1 Sb at 2.91 Å, 1 Fe at 3.37 Å
O ×1 at 0.1732 0.0577 0.9783; neighbours 1 Sb at 1.99 Å, 2 Fe at 2.07–2.17 Å, 1 Mg at 2.17 Å
O ×1 at 0.8539 0.9462 0.0076; neighbours 3 Fe at 2.02–2.11 Å, 1 Sb at 2.03 Å
O ×1 at 0.8853 0.9538 0.4460; neighbours 2 Sb at 2.02–2.04 Å, 1 Fe at 2.09 Å
O ×1 at 0.1623 0.0785 0.4762; neighbours 2 Sb at 1.99–2.16 Å, 1 Fe at 2.01 Å
O ×1 at 0.7470 0.1129 0.1956; neighbours 1 Sb at 1.99 Å, 3 Fe at 2.03–2.26 Å
O ×1 at 0.2538 0.9063 0.7919; neighbours 1 Sb at 1.95 Å, 1 Mg at 1.96 Å, 2 Fe at 2.18–2.24 Å
O ×1 at 0.4529 0.1635 0.8883; neighbours 1 Sb at 1.94 Å, 1 Mg at 1.97 Å, 1 Fe at 2.12 Å
O ×1 at 0.5656 0.8652 0.0391; neighbours 2 Fe at 1.89–2.28 Å, 1 Sb at 2.00 Å, 1 Mg at 2.10 Å
O ×1 at 0.7841 0.0741 0.7610; neighbours 2 Sb at 2.02–2.06 Å, 1 Fe at 2.09 Å
O ×1 at 0.1785 0.9569 0.2449; neighbours 2 Fe at 2.02 Å, 2 Sb at 2.10–2.33 Å
O ×1 at 0.5040 0.0421 0.6825; neighbours 1 Fe at 1.99 Å, 2 Sb at 2.03–2.14 Å
O ×1 at 0.4513 0.9551 0.3518; neighbours 1 Fe at 1.95 Å, 2 Sb at 2.04–2.13 Å
O ×1 at 0.0021 0.2717 0.1388; neighbours 2 Sb at 1.97–2.03 Å
O ×1 at 0.9955 0.7714 0.8325; neighbours 3 Sb at 1.96–2.44 Å, 1 Fe at 2.30 Å
O ×1 at 0.1405 0.8221 0.6232; neighbours 2 Sb at 2.01 Å, 1 Fe at 2.36 Å
O ×1 at 0.9049 0.2553 0.3410; neighbours 3 Sb at 1.97–2.30 Å
O ×1 at 0.6637 0.8014 0.8473; neighbours 2 Sb at 1.96–2.00 Å, 1 Mg at 2.02 Å
O ×1 at 0.3603 0.1653 0.1133; neighbours 1 Sb at 1.98 Å, 2 Fe at 2.01–2.18 Å
Volume 789.1 Å³ per formula unit, formation energy -1210 kcal/mol

---

### FeN2IO2
Space group P2_1/c (No. 14), 48 atoms in the conventional cell
Cell: a = 12.023 Å, b = 6.869 Å, c = 13.954 Å, β = 123.45 °
Fe ×4 at 0.4410 0.4311 0.8810; neighbours 2 N at 1.67 Å, 2 I at 2.56 Å
Fe ×4 at 0.9245 0.9192 0.5510; neighbours 2 N at 1.68 Å, 2 I at 2.58 Å
I ×4 at 0.3769 0.7466 0.9372; neighbours 2 Fe at 2.56 Å
I ×4 at 0.1254 0.7592 0.5617; neighbours 2 Fe at 2.58 Å
N ×4 at 0.3068 0.2861 0.8180; neighbours 1 O at 1.16 Å, 1 Fe at 1.67 Å
N ×4 at 0.5081 0.4921 0.8072; neighbours 1 O at 1.16 Å, 1 Fe at 1.67 Å
N ×4 at 0.7932 0.7693 0.4781; neighbours 1 O at 1.16 Å, 1 Fe at 1.68 Å
N ×4 at 0.9718 0.9738 0.6855; neighbours 1 O at 1.16 Å, 1 Fe at 1.68 Å
O ×4 at 0.2171 0.1845 0.7592; neighbours 1 N at 1.16 Å
O ×4 at 0.5403 0.5151 0.7434; neighbours 1 N at 1.16 Å
O ×4 at 0.7036 0.6656 0.4493; neighbours 1 N at 1.16 Å
O ×4 at 0.9874 0.9899 0.7749; neighbours 1 N at 1.16 Å
Volume 120.2 Å³ per formula unit, formation energy -19 kcal/mol


# Relaxed crystal structures (±0.05 eV/atom)

### Hf9Mo4Fe
Space group P6_3/mmc (No. 194), 28 atoms in the conventional cell
Cell: a = 8.645 Å, c = 8.391 Å
Hf ×12 at 0.2018 0.7982 0.4422; neighbours 1 Fe at 2.54 Å, 4 Mo at 2.92–3.08 Å, 9 Hf at 3.16–3.41 Å
Hf ×6 at 0.5408 0.4592 0.2500; neighbours 2 Mo at 2.89 Å, 1 Fe at 3.11 Å, 12 Hf at 3.16–4.37 Å
Fe ×2 at 0.3333 0.6667 0.2500; neighbours 9 Hf at 2.54–3.11 Å
Mo ×6 at 0.8885 0.1115 0.2500; neighbours 4 Mo at 2.68–2.89 Å, 8 Hf at 2.89–3.08 Å
Mo ×2 at 0.0000 0.0000 0.5000; neighbours 6 Mo at 2.68 Å, 6 Hf at 3.06 Å
Volume 271.6 Å³ per formula unit, formation energy -0.112 eV/atom
Same arrangement of atoms: Hf9Mo4Co

### SrFeH2BP2O10
Space group C2/c (No. 15), 68 atoms in the conventional cell
Cell: a = 10.385 Å, b = 8.281 Å, c = 9.277 Å, β = 117.17 °
Sr ×4 at 0.0000 0.6503 0.7500; neighbours 8 O at 2.53–2.65 Å
Fe ×4 at 0.7500 0.2500 0.5000; neighbours 6 O at 1.97–2.03 Å
B ×4 at 0.0000 0.9649 0.2500; neighbours 4 O at 1.46 Å
P ×8 at 0.2191 0.4358 0.6790; neighbours 4 O at 1.50–1.57 Å
H ×8 at 0.9802 0.8071 0.4103; neighbours 1 O at 0.99 Å
O ×8 at 0.1846 0.4167 0.8224; neighbours 1 P at 1.54 Å, 1 Fe at 2.01 Å, 1 Sr at 2.59 Å
O ×8 at 0.1753 0.6100 0.6171; neighbours 1 P at 1.54 Å, 1 Fe at 1.97 Å, 1 Sr at 2.65 Å
O ×8 at 0.1435 0.3092 0.5531; neighbours 1 P at 1.50 Å, 1 Sr at 2.53 Å
O ×8 at 0.3869 0.4239 0.7432; neighbours 1 B at 1.47 Å, 1 P at 1.57 Å, 1 Sr at 2.54 Å
O ×8 at 0.0564 0.8658 0.3961; neighbours 1 H at 0.99 Å, 1 B at 1.46 Å, 1 Fe at 2.03 Å
Volume 177.4 Å³ per formula unit, formation energy -2.428 eV/atom

### Li3FeSiO5
Space group P-1 (No. 2), 20 atoms in the conventional cell
Cell: a = 5.018 Å, b = 5.652 Å, c = 6.167 Å, α = 76.23 °, β = 75.83 °, γ = 73.29 °
Li ×2 at 0.5142 0.2466 0.9938; neighbours 6 O at 1.95–2.29 Å
Li ×2 at 0.3040 0.4438 0.3965; neighbours 6 O at 1.97–2.29 Å
Li ×2 at 0.3213 0.9492 0.3919; neighbours 6 O at 1.98–2.11 Å
Fe ×2 at 0.8969 0.3457 0.2252; neighbours 6 O at 1.95–2.09 Å
Si ×2 at 0.8988 0.8493 0.2099; neighbours 6 O at 1.74–1.87 Å
O ×2 at 0.6426 0.1216 0.2848; neighbours 1 Si at 1.77 Å, 4 Li at 1.96–2.22 Å, 1 Fe at 1.96 Å
O ×2 at 0.6441 0.6690 0.2825; neighbours 1 Si at 1.77 Å, 4 Li at 1.95–2.29 Å, 1 Fe at 1.96 Å
O ×2 at 0.1605 0.0451 0.0902; neighbours 2 Si at 1.86 Å, 3 Li at 2.02–2.26 Å, 1 Fe at 2.04 Å
O ×2 at 0.9988 0.7599 0.4748; neighbours 1 Si at 1.74 Å, 1 Fe at 1.95 Å, 4 Li at 2.06–2.11 Å
O ×2 at 0.1621 0.5782 0.1104; neighbours 1 Si at 1.83 Å, 3 Li at 1.97–2.29 Å, 2 Fe at 2.02–2.09 Å
Volume 79.9 Å³ per formula unit, formation energy -2.414 eV/atom